Polymorphs of YZn2 (computed, from a machine-learned potential, ±7 meV/atom)

a) Fd-3m, 57.4 Å³ per formula unit, energy above the lowest 0 meV/atom
   Y: 12 Zn at 3.20 Å, 4 Y at 3.34 Å
   Zn: 6 Zn at 2.73 Å, 6 Y at 3.20 Å
b) P6_3/mmc, 57.3 Å³ per formula unit, energy above the lowest 2 meV/atom
   Y: 12 Zn at 3.10–3.23 Å, 4 Y at 3.33 Å
   Zn: 6 Zn at 2.70 Å, 6 Y at 3.23 Å
   Zn: 6 Zn at 2.70–2.80 Å, 6 Y at 3.10–3.23 Å

---

Crystal structures (±1.2 kcal/mol per atom)

### Y3Zn11
Space group Immm (No. 71), 28 atoms in the conventional cell
Cell: a = 4.362 Å, b = 8.845 Å, c = 12.864 Å
Y ×2 at 0.0000 0.0000 0.0000; neighbours 16 Zn at 3.08–3.57 Å, 4 Y at 3.76–4.36 Å
Y ×4 at 0.0000 0.0000 0.2923; neighbours 16 Zn at 3.03–3.45 Å, 3 Y at 3.76–4.36 Å
Zn ×2 at 0.5000 0.0000 0.5000; neighbours 8 Zn at 2.64–2.70 Å, 4 Y at 3.45 Å
Zn ×4 at 0.0000 0.8192 0.5000; neighbours 8 Zn at 2.56–2.85 Å, 4 Y at 3.11–3.57 Å
Zn ×8 at 0.5000 0.1396 0.8439; neighbours 5 Zn at 2.47–2.71 Å, 5 Y at 3.06–3.26 Å
Zn ×8 at 0.5000 0.2174 0.6401; neighbours 6 Zn at 2.53–2.85 Å, 4 Y at 3.03–3.18 Å
Volume 248.1 Å³ per formula unit, formation energy -110 kcal/mol

---

### SrIr2Ge2
Space group I4/mmm (No. 139), 10 atoms in the conventional cell
Cell: a = 4.179 Å, c = 10.634 Å
Sr ×2 at 0.0000 0.0000 0.0000; neighbours 8 Ge at 3.26 Å, 8 Ir at 3.38 Å, 4 Sr at 4.18 Å
Ge ×4 at 0.0000 0.0000 0.3711; neighbours 4 Ir at 2.45 Å, 1 Ge at 2.74 Å, 4 Sr at 3.26 Å
Ir ×4 at 0.5000 0.0000 0.2500; neighbours 4 Ge at 2.45 Å, 4 Ir at 2.95 Å, 4 Sr at 3.38 Å
Volume 92.8 Å³ per formula unit, formation energy -75 kcal/mol

---

### BaMg6Ti
Space group P4/mmm (No. 123), 8 atoms in the conventional cell
Cell: a = 7.516 Å, c = 3.572 Å
Ba ×1 at 0.0000 0.0000 0.5000; neighbours 12 Mg at 3.51–3.76 Å, 2 Ba at 3.57 Å
Mg ×2 at 0.5000 0.0000 0.5000; neighbours 8 Mg at 3.22 Å, 2 Ti at 3.76 Å, 2 Ba at 3.76 Å
Mg ×4 at 0.2842 0.2842 0.0000; neighbours 2 Ti at 2.91 Å, 6 Mg at 3.22–3.24 Å, 2 Ba at 3.51 Å
Ti ×1 at 0.5000 0.5000 0.5000; neighbours 12 Mg at 2.91–3.76 Å, 2 Ti at 3.57 Å
Volume 201.8 Å³ per formula unit, formation energy 24 kcal/mol